## Relaxed crystal structures (computed, ±0.05 eV/atom)

CN4S4ClO2
Space group P2_12_12_1 (No. 19), 48 atoms in the conventional cell
Cell: a = 6.060 Å, b = 9.901 Å, c = 14.668 Å
C ×4 at 0.5776 0.3098 0.2471; neighbours 1 O at 1.13 Å
S ×4 at 0.2682 0.9526 0.4364; neighbours 2 N at 1.59–1.62 Å, 1 S at 2.41 Å
S ×4 at 0.9680 0.8073 0.3904; neighbours 2 N at 1.59–1.63 Å, 1 S at 2.41 Å
S ×4 at 0.9929 0.0526 0.2976; neighbours 2 N at 1.62 Å
S ×4 at 0.9033 0.9611 0.5458; neighbours 1 O at 1.42 Å, 2 N at 1.57 Å, 1 Cl at 2.04 Å
N ×4 at 0.2147 0.0608 0.3590; neighbours 2 S at 1.59–1.62 Å
N ×4 at 0.1570 0.9869 0.5343; neighbours 2 S at 1.57–1.62 Å
N ×4 at 0.8261 0.8430 0.4818; neighbours 2 S at 1.57–1.63 Å
N ×4 at 0.9117 0.8956 0.3031; neighbours 2 S at 1.59–1.63 Å
Cl ×4 at 0.7464 0.1324 0.5028; neighbours 1 S at 2.04 Å
O ×4 at 0.8356 0.9443 0.6378; neighbours 1 S at 1.42 Å
O ×4 at 0.5642 0.2777 0.3207; neighbours 1 C at 1.13 Å
Volume 220.0 Å³ per formula unit, formation energy 0.266 eV/atom

Na2HgTl
Space group I4/mmm (No. 139), 8 atoms in the conventional cell
Cell: a = 4.597 Å, c = 9.435 Å
Na ×4 at 0.5000 0.0000 0.7500; neighbours 4 Na at 3.25 Å, 4 Hg at 3.29 Å, 4 Tl at 3.29 Å
Tl ×2 at 0.5000 0.5000 0.0000; neighbours 4 Hg at 3.25 Å, 8 Na at 3.29 Å
Hg ×2 at 0.5000 0.5000 0.5000; neighbours 4 Tl at 3.25 Å, 8 Na at 3.29 Å
Volume 99.7 Å³ per formula unit, formation energy -0.163 eV/atom

RbTbS2
Space group R-3m (No. 166), 12 atoms in the conventional cell
Cell: a = 4.057 Å, c = 22.723 Å
Rb ×3 at 0.6667 0.3333 0.3333; neighbours 6 S at 3.29 Å
Tb ×3 at 0.3333 0.6667 0.1667; neighbours 6 S at 2.77 Å
S ×6 at 0.6667 0.3333 0.1017; neighbours 3 Tb at 2.77 Å, 3 Rb at 3.29 Å
Volume 108.0 Å³ per formula unit, formation energy -2.140 eV/atom

PrIr3B2
Space group P6/mmm (No. 191), 6 atoms in the conventional cell
Cell: a = 5.496 Å, c = 3.101 Å
Pr ×1 at 0.0000 0.0000 0.0000; neighbours 2 Pr at 3.10 Å, 12 Ir at 3.16 Å, 6 B at 3.17 Å
B ×2 at 0.6667 0.3333 0.0000; neighbours 6 Ir at 2.22 Å, 3 Pr at 3.17 Å
Ir ×3 at 0.5000 0.5000 0.5000; neighbours 4 B at 2.22 Å, 6 Ir at 2.75–3.10 Å, 4 Pr at 3.16 Å
Volume 81.1 Å³ per formula unit, formation energy -0.633 eV/atom